## La selenides (calculated, machine-learned potential, ±3 kJ/mol per atom of the compound)

compound	Se per La	formation energy per La (kJ/mol)	formation energy per Se (kJ/mol)
LaSe	1.00	-427	-427
La3Se4	1.33	-511	-383
La2Se3	1.50	-556	-370
LaSe2	2.00	-581	-291

2 La3Se4 + Se -> 3 La2Se3: -269 ± 60 kJ/mol, or -269 per Se
La2Se3 + Se -> 2 LaSe2: -52 ± 20 kJ/mol, or -52 per Se


## La bromides

| compound | Br per La | formation energy per La (kJ/mol) | formation energy per Br (kJ/mol) |
| --- | --- | --- | --- |
| La2Br5 | 2.50 | -731 | -292 |
| LaBr3 | 3.00 | -885 | -295 |

2 La2Br5 + Br2 → 4 LaBr3: -617 ± 30 kJ/mol, or -309 per Br


## La hydrides (±1.2 kcal/mol per atom of the compound)

compound: LaH2, La4H9, La2H5, LaH3
H per La: 2.00, 2.25, 2.50, 3.00
formation energy per La (kcal/mol): −48, −51, −53, −57
formation energy per H (kcal/mol): −24, −22, −21, −19

8 LaH2 + H2 -> 2 La4H9: −23 ± 30 kcal/mol, or −12 per H
2 La2H5 + H2 → 4 LaH3: −16 ± 20 kcal/mol, or −8 per H